## Average voltages against Al, lowest structures at 0 K (calculated, from a machine-learned potential, ±0.13 V)

| composition without Al | step | Al per unit of it | voltage against Al metal (V) |
| --- | --- | --- | --- |
| Ba2Mn2F11 | Ba2Mn2F11 to Ba2Mn2AlF11 | 0 to 1 | 3.44 |

* * *

## Average voltages against Li, lowest structures at 0 K (±0.14 V)

composition without Li  step                    Li per unit of it  voltage against Li metal (V)
Cs2MoBr6                Cs2MoBr6 to Cs2LiMoBr6  0 to 1             2.92
Cs2SbBr6                Cs2SbBr6 to Cs2LiSbBr6  0 to 1             3.22
FeBr4                   LiFeBr4 to Li2FeBr4     1 to 2             3.40
Rb2SbBr6                Rb2SbBr6 to Rb2LiSbBr6  0 to 1             3.06

* * *

- Ta2Te4Br10O: step Ta2Te4Br10O to LiTa2Te4Br10O, Li per unit of it 0 to 1, voltage against Li metal 2.52 V
- Cs2MoCl6: step Cs2MoCl6 to Cs2LiMoCl6, Li per unit of it 0 to 1, voltage against Li metal 3.16 V
- Cs2SbCl6: step Cs2SbCl6 to Cs2LiSbCl6, Li per unit of it 0 to 1, voltage against Li metal 3.42 V
- FeCl4: step LiFeCl4 to Li2FeCl4, Li per unit of it 1 to 2, voltage against Li metal 3.74 V
- K2MoCl6: step K2MoCl6 to K2LiMoCl6, Li per unit of it 0 to 1, voltage against Li metal 3.19 V
- Nb3Cl8: step Nb3Cl8 to LiNb3Cl8, Li per unit of it 0 to 1, voltage against Li metal 2.23 V